Ternary oxides from SO3 and oxides of the lanthanides (calculated, from a machine-learned potential, ±5 kcal/mol)

La: reaction La2O3 + SO3 = La2SO6; reaction energy per formula unit formed -91 kcal/mol. Pr: reaction Pr2O3 + SO3 = Pr2SO6; reaction energy per formula unit formed -83 kcal/mol. Nd: reaction Nd2O3 + SO3 = Nd2SO6; reaction energy per formula unit formed -63 kcal/mol. Eu: reaction Eu2O3 + SO3 = Eu2SO6; reaction energy per formula unit formed -73 kcal/mol.